## Relaxed crystal structures (computed, machine-learned potential, ±3 kJ/mol per atom)

### NaBa4MgCuC2O10
Space group P1 (No. 1), 19 atoms in the conventional cell
Cell: a = 5.681 Å, b = 6.119 Å, c = 9.967 Å, α = 85.10 °, β = 74.35 °, γ = 84.29 °
Ba ×1; neighbours 6 O at 2.47–3.54 Å
Ba ×1; neighbours 6 O at 2.47–3.11 Å
Ba ×1; neighbours 7 O at 2.32–3.37 Å
Ba ×1; neighbours 6 O at 2.43–3.21 Å
Na ×1; neighbours 4 O at 2.18–2.39 Å
Mg ×1; neighbours 5 O at 2.02–2.14 Å
Cu ×1; neighbours 3 O at 1.88–2.38 Å
C ×1; neighbours 3 O at 1.28 Å
C ×1; neighbours 3 O at 1.27–1.31 Å
O ×1; neighbours 1 C at 1.29 Å, 1 Mg at 2.05 Å, 1 Ba at 2.86 Å
O ×1; neighbours 1 C at 1.29 Å, 1 Mg at 2.07 Å, 2 Ba at 2.97–3.11 Å
O ×1; neighbours 1 C at 1.27 Å, 3 Ba at 2.86–3.30 Å
O ×1; neighbours 1 C at 1.29 Å, 1 Mg at 2.14 Å, 2 Ba at 2.80–2.95 Å
O ×1; neighbours 1 C at 1.28 Å, 1 Mg at 2.02 Å, 2 Ba at 3.00–3.21 Å
O ×1; neighbours 1 C at 1.31 Å, 1 Mg at 2.06 Å, 3 Ba at 3.01–3.54 Å
O ×1; neighbours 1 Na at 2.18 Å, 1 Cu at 2.38 Å, 3 Ba at 2.41–2.53 Å
O ×1; neighbours 1 Cu at 1.91 Å, 1 Na at 2.38 Å, 3 Ba at 2.46–2.74 Å
O ×1; neighbours 1 Cu at 1.88 Å, 1 Na at 2.39 Å, 3 Ba at 2.43–2.67 Å
O ×1; neighbours 1 Na at 2.21 Å, 3 Ba at 2.32–2.48 Å
Volume 331.4 Å³ per formula unit, formation energy -4043 kJ/mol

### Ba2CuC6O16
Space group P1 (No. 1), 25 atoms in the conventional cell
Cell: a = 5.878 Å, b = 8.132 Å, c = 8.284 Å, α = 116.43 °, β = 99.68 °, γ = 91.54 °
Ba ×1; neighbours 10 O at 2.54–3.26 Å
Ba ×1; neighbours 10 O at 2.62–3.27 Å
Cu ×1; neighbours 4 O at 1.76–1.88 Å
C ×1; neighbours 2 O at 1.15 Å
C ×1; neighbours 2 O at 1.15 Å
C ×1; neighbours 2 O at 1.15–1.17 Å
C ×1; neighbours 2 O at 1.15–1.17 Å
C ×1; neighbours 3 O at 1.27–1.32 Å
C ×1; neighbours 3 O at 1.27–1.32 Å
O ×1; neighbours 1 C at 1.15 Å
O ×1; neighbours 1 C at 1.15 Å
O ×1; neighbours 1 C at 1.17 Å, 1 Ba at 3.05 Å
O ×1; neighbours 1 C at 1.17 Å, 1 Ba at 3.01 Å
O ×1; neighbours 1 C at 1.15 Å, 1 Ba at 3.09 Å
O ×1; neighbours 1 C at 1.15 Å, 1 Ba at 3.08 Å
O ×1; neighbours 1 C at 1.17 Å, 2 Ba at 3.01–3.27 Å
O ×1; neighbours 1 C at 1.17 Å, 2 Ba at 3.02–3.26 Å
O ×1; neighbours 1 C at 1.27 Å, 2 Ba at 2.68–2.73 Å
O ×1; neighbours 1 C at 1.27 Å, 2 Ba at 2.66–2.77 Å
O ×1; neighbours 1 C at 1.32 Å, 1 Cu at 1.87 Å, 1 Ba at 3.05 Å
O ×1; neighbours 1 C at 1.32 Å, 1 Cu at 1.88 Å, 1 Ba at 2.97 Å
O ×1; neighbours 1 Cu at 1.81 Å, 1 Ba at 2.69 Å
O ×1; neighbours 1 Cu at 1.76 Å, 1 Ba at 2.54 Å
O ×1; neighbours 1 C at 1.27 Å, 2 Ba at 2.63–2.79 Å
O ×1; neighbours 1 C at 1.27 Å, 2 Ba at 2.62–2.86 Å
Volume 347.2 Å³ per formula unit, formation energy -3872 kJ/mol